# Polymorphs of Ba2CaN2 (computed, machine-learned potential, ±3 kJ/mol)

a) Pmmn, 118.6 Å³ per formula unit, relative energy 21.7 kJ/mol; a = 5.694 Å, b = 11.503 Å, c = 3.622 Å; origin choice 2
   Ba (0.750, 0.063, 0.796): 4 N at 2.49–2.92 Å
   Ca (0.750, 0.750, 0.812): 4 N at 2.45–2.58 Å
   N (0.750, 0.599, 0.339): 2 Ca at 2.45–2.58 Å, 4 Ba at 2.49–2.92 Å
b) P-3m1, 122.3 Å³ per formula unit, relative energy 0.0 kJ/mol; a = 3.784 Å, c = 9.860 Å
   Ba (0.667, 0.333, 0.212): 3 N at 2.55 Å
   Ca (0.000, 0.000, 0.500): 6 N at 2.67 Å
   N (0.667, 0.333, 0.656): 3 Ba at 2.55 Å, 3 Ca at 2.67 Å